# Polymorphs of PbHo2S4 (calculated, machine-learned potential, ±5 kJ/mol)

1) Cmc2_1, 168.8 Å³ per formula unit, energy above the lowest 0.0 kJ/mol; a = 7.909 Å, b = 28.473 Å, c = 11.995 Å
   Ho: 6 S at 2.67–2.77 Å
   Pb: 7 S at 2.80–3.40 Å
   S: 3 Ho at 2.67–2.77 Å, 1 to 2 Pb at 2.80–3.40 Å

2) Pnma, 167.5 Å³ per formula unit, energy above the lowest 1.7 kJ/mol; a = 11.861 Å, b = 3.956 Å, c = 14.280 Å
   Ho: 6 S at 2.66–2.76 Å
   Pb: 8 S at 2.95–3.57 Å
   S: 3 Ho at 2.66–2.76 Å, 2 Pb at 2.95–3.57 Å

# Polymorphs of PbI2 (±0.5 kcal/mol)

A) P6_3mc, 122.9 Å³ per formula unit, energy above the lowest 0.0 kcal/mol
   Pb: 6 I at 3.21 Å
   I: 3 Pb at 3.21 Å
B) R-3m, 123.5 Å³ per formula unit, energy above the lowest 0.1 kcal/mol
   Pb: 6 I at 3.21 Å
   I: 3 Pb at 3.21 Å
C) R-3m, 123.0 Å³ per formula unit, energy above the lowest 0.0 kcal/mol
   Pb: 6 I at 3.21 Å
   I: 3 Pb at 3.21 Å
D) P-3m1, 122.4 Å³ per formula unit, energy above the lowest 0.0 kcal/mol
   Pb: 6 I at 3.21 Å
   I: 3 Pb at 3.21 Å
E) P3m1, 122.9 Å³ per formula unit, energy above the lowest 0.0 kcal/mol
   Pb: 6 I at 3.22 Å
   I: 3 Pb at 3.22 Å
F) R-3m, 122.9 Å³ per formula unit, energy above the lowest 0.0 kcal/mol
   Pb: 6 I at 3.21 Å
   I: 3 Pb at 3.21 Å

# Polymorphs of PbMnN2 (±0.6 kcal/mol)

A) Pc, 60.2 Å³ per formula unit, energy above the lowest 1.1 kcal/mol
   Mn: 4 N at 1.96–2.02 Å
   Mn: 4 N at 1.73–1.83 Å
   Pb: 5 N at 2.36–3.15 Å
   Pb: 3 N at 2.34–2.41 Å
   N: 2 Mn at 1.83–2.00 Å, 2 Pb at 2.34–2.44 Å
   N: 2 Mn at 1.79–2.02 Å, 2 Pb at 2.37–2.41 Å
   N: 2 Mn at 1.74–1.96 Å, 2 Pb at 2.36–3.15 Å
   N: 2 Mn at 1.73–2.00 Å, 2 Pb at 2.34–3.11 Å

B) P2_1/m, 53.7 Å³ per formula unit, energy above the lowest 0.0 kcal/mol
   Mn: 5 N at 1.87–2.00 Å
   Pb: 6 N at 2.38–3.09 Å
   N: 4 Mn at 1.96–2.00 Å, 1 Pb at 3.00 Å
   N: 1 Mn at 1.87 Å, 5 Pb at 2.38–3.09 Å

# Polymorphs of PbMnO3 (±7 meV/atom)

a) C2/c, 58.1 Å³ per formula unit, relative energy 0 meV/atom; a = 5.449 Å, b = 9.475 Å, c = 13.513 Å, β = 91.6 °
   Mn: 6 O at 1.87–1.94 Å, 0 to 1 Mn at 2.54 Å
   Pb: 10 to 12 O at 2.45–3.06 Å
   O: 2 Mn at 1.87–1.94 Å, 3 to 4 Pb at 2.45–3.06 Å
b) Pm-3m, 55.7 Å³ per formula unit, relative energy 52 meV/atom; a = 3.820 Å
   Mn: 6 O at 1.91 Å
   Pb: 12 O at 2.70 Å
   O: 2 Mn at 1.91 Å, 4 Pb at 2.70 Å
c) P2/c, 70.1 Å³ per formula unit, relative energy 60 meV/atom; a = 10.120 Å, b = 5.658 Å, c = 4.932 Å, β = 97.0 °
   Mn: 6 O at 1.90–1.91 Å
   Pb: 5 O at 2.27–2.96 Å
   O: 0 to 3 Mn at 1.90–1.91 Å, 0 to 4 Pb at 2.27–2.96 Å
d) P2/c, 73.8 Å³ per formula unit, relative energy 53 meV/atom; a = 10.230 Å, b = 5.658 Å, c = 5.168 Å, β = 99.5 °
   Mn: 6 O at 1.91–1.96 Å
   Pb: 4 O at 2.27 Å
   O: 0 to 3 Mn at 1.91–1.96 Å, 0 to 4 Pb at 2.27 Å

# Polymorphs of PbMnS2O8 (±8 kJ/mol)

a) P4_32_12, 154.8 Å³ per formula unit, relative energy 0.0 kJ/mol; a = 6.721 Å, c = 13.713 Å
   Mn (0.335, 0.665, 0.250): 6 O at 2.15–2.22 Å
   Pb (0.751, 0.249, 0.250): 8 O at 2.51–2.85 Å
   S (0.674, 0.254, 0.507): 4 O at 1.47 Å
   O (0.840, 0.110, 0.515): 1 S at 1.48 Å, 1 Mn at 2.22 Å, 1 Pb at 2.51 Å
   O (0.669, 0.380, 0.595): 1 S at 1.47 Å, 1 Mn at 2.15 Å, 1 Pb at 2.85 Å
   O (0.489, 0.139, 0.495): 1 S at 1.47 Å, 1 Mn at 2.19 Å
   O (0.710, 0.384, 0.422): 1 S at 1.47 Å, 2 Pb at 2.55–2.68 Å

b) P4_12_12, 154.8 Å³ per formula unit, relative energy 0.0 kJ/mol; a = 6.719 Å, c = 13.718 Å
   Mn (0.165, 0.165, 0.000): 6 O at 2.15–2.22 Å
   Pb (0.749, 0.749, 0.000): 8 O at 2.51–2.85 Å
   S (0.246, 0.174, 0.243): 4 O at 1.47 Å
   O (0.116, 0.209, 0.328): 1 S at 1.47 Å, 2 Pb at 2.55–2.69 Å
   O (0.120, 0.170, 0.155): 1 S at 1.47 Å, 1 Mn at 2.15 Å, 1 Pb at 2.85 Å
   O (0.489, 0.139, 0.005): 1 S at 1.47 Å, 1 Mn at 2.19 Å
   O (0.390, 0.340, 0.235): 1 S at 1.48 Å, 1 Mn at 2.22 Å, 1 Pb at 2.51 Å

# Polymorphs of PbO (±0.3 kcal/mol)

1) Pbcm, 37.6 Å³ per formula unit, relative energy 0.0 kcal/mol; a = 5.871 Å, b = 5.450 Å, c = 4.700 Å
   Pb: 4 O at 2.21–2.46 Å
   O: 4 Pb at 2.21–2.46 Å
2) Pca2_1, 38.0 Å³ per formula unit, relative energy 0.0 kcal/mol; a = 5.411 Å, b = 5.832 Å, c = 4.820 Å
   Pb: 4 O at 2.21–2.73 Å
   O: 4 Pb at 2.21–2.73 Å
3) Pbcm, 38.8 Å³ per formula unit, relative energy 0.0 kcal/mol; a = 4.965 Å, b = 5.593 Å, c = 44.710 Å
   Pb: 4 O at 2.28–2.33 Å
   O: 4 Pb at 2.28–2.33 Å